Crystal structures of UMnC2 (calculated, ±3 kJ/mol)

A) Pnma, 46.0 Å³ per formula unit, energy above the lowest 0.0 kJ/mol
   U: 7 C at 2.36–2.49 Å, 7 Mn at 3.11–3.20 Å, 10 U at 3.23–4.78 Å
   Mn: 5 C at 2.02–2.10 Å, 4 Mn at 2.78–3.23 Å, 7 U at 3.11–3.20 Å
   C: 2 Mn at 2.09 Å, 4 U at 2.36–2.42 Å
   C: 3 Mn at 2.02–2.04 Å, 3 U at 2.39–2.49 Å

B) Pnma, 43.9 Å³ per formula unit, energy above the lowest 178.3 kJ/mol
   U: 5 C at 2.33–2.57 Å, 10 U at 2.74–4.87 Å, 7 Mn at 3.03–3.98 Å
   Mn: 5 C at 1.99–2.11 Å, 4 Mn at 2.74–2.91 Å, 7 U at 3.03–3.98 Å
   C: 4 Mn at 1.99–2.00 Å, 2 U at 2.33–2.39 Å
   C: 2 C at 1.58 Å, 1 Mn at 2.11 Å, 3 U at 2.56 Å


Crystal structures of UMo2O8 (±1.7 kcal/mol)

a) Pbca, 171.8 Å³ per formula unit, energy above the lowest 10.6 kcal/mol
   U: 8 O at 2.30–2.39 Å
   Mo: 4 O at 1.76–1.79 Å
   O: 1 Mo at 1.76–1.79 Å, 1 U at 2.30–2.39 Å

b) Pban, 150.4 Å³ per formula unit, energy above the lowest 0.0 kcal/mol
   U: 7 O at 2.05–2.38 Å
   Mo: 6 O at 1.69–2.41 Å
   O: 0 to 2 Mo at 1.69–2.41 Å, 0 to 2 U at 2.05–2.38 Å

c) P-3, 174.1 Å³ per formula unit, energy above the lowest 11.0 kcal/mol
   U: 6 to 9 O at 2.23–2.45 Å
   Mo: 4 O at 1.74–1.80 Å
   O: 1 Mo at 1.74–1.80 Å, 1 U at 2.23–2.45 Å


Crystal structures of UN2Br4O4

a) P1, 250.2 Å³ per formula unit, energy above the lowest 0.0 kcal/mol; a = 6.753 Å, b = 6.784 Å, c = 6.984 Å, α = 111.0 °, β = 105.4 °, γ = 110.5 °
   U: 2 O at 1.76 Å, 4 Br at 2.82–2.84 Å
   Br: 1 U at 2.82–2.84 Å
   N: 1 O at 1.09 Å
   O: 0 to 1 U at 1.76 Å, 0 to 1 N at 1.09 Å

b) P-1, 238.2 Å³ per formula unit, energy above the lowest 161.2 kcal/mol; a = 4.782 Å, b = 4.834 Å, c = 10.480 Å, α = 88.7 °, β = 82.2 °, γ = 83.0 °
   U: 4 O at 1.79–2.18 Å
   Br: 0 to 1 N at 1.75 Å, 0 to 1 O at 1.80 Å
   N: 1 Br at 1.75 Å
   O: 1 U at 1.79–2.18 Å, 0 to 1 Br at 1.80 Å

c) P-1, 248.9 Å³ per formula unit, energy above the lowest 62.1 kcal/mol; a = 4.791 Å, b = 4.806 Å, c = 11.234 Å, α = 102.3 °, β = 96.1 °, γ = 96.4 °
   U: 4 O at 1.79–2.17 Å, 2 Br at 3.00 Å
   Br: 0 to 1 N at 1.98 Å, 0 to 1 O at 1.80 Å, 0 to 1 U at 3.00 Å
   N: 1 N at 1.20 Å, 1 Br at 1.98 Å
   O: 1 U at 1.79–2.17 Å, 0 to 1 Br at 1.80 Å


Crystal structures of UN2O10 (±2 kcal/mol)

1) P1, 204.1 Å³ per formula unit, energy above the lowest 19.1 kcal/mol; a = 5.324 Å, b = 6.174 Å, c = 6.257 Å, α = 89.2 °, β = 85.1 °, γ = 84.8 °
   U: 8 O at 1.77–2.71 Å
   N: 2 O at 1.18–1.21 Å
   O: 0 to 1 U at 1.77–2.71 Å, 0 to 1 N at 1.18–1.21 Å, 0 to 1 O at 1.31 Å

2) P1, 207.5 Å³ per formula unit, energy above the lowest 0.0 kcal/mol; a = 5.426 Å, b = 5.838 Å, c = 7.045 Å, α = 74.3 °, β = 75.3 °, γ = 89.1 °
   U: 7 O at 1.77–2.80 Å
   N: 2 to 3 O at 1.18–1.29 Å
   O: 0 to 1 U at 1.77–2.80 Å, 0 to 1 N at 1.18–1.29 Å, 0 to 1 O at 1.20 Å


Crystal structures of UN2O14 (±3 kcal/mol)

a) P1, 280.6 Å³ per formula unit, energy above the lowest 0.0 kcal/mol; a = 6.967 Å, b = 6.981 Å, c = 12.101 Å, α = 89.3 °, β = 89.4 °, γ = 72.5 °
   U: 7 O at 1.80–2.74 Å
   N: 3 O at 1.20–1.28 Å
   O: 0 to 1 U at 1.80–2.74 Å, 0 to 1 N at 1.20–1.28 Å, 0 to 1 O at 1.21 Å

b) P1, 279.8 Å³ per formula unit, energy above the lowest 3.1 kcal/mol; a = 6.582 Å, b = 8.305 Å, c = 11.674 Å, α = 73.6 °, β = 74.2 °, γ = 68.6 °
   U: 6 to 8 O at 1.81–3.20 Å
   N: 3 O at 1.20–1.29 Å
   O: 0 to 1 U at 1.81–3.20 Å, 0 to 1 N at 1.20–1.29 Å, 0 to 1 O at 1.20 Å


Crystal structures of UNiGa3 (±3 kJ/mol)

1) I4mm, 85.9 Å³ per formula unit, relative energy 0.0 kJ/mol; a = 4.131 Å, c = 10.063 Å
   U (0.000, 0.000, 0.006): 12 Ga at 3.04–3.26 Å, 5 Ni at 3.25–3.62 Å, 4 U at 4.13 Å
   Ga (0.500, 0.500, 0.090): 1 Ni at 2.27 Å, 4 Ga at 2.65 Å, 4 U at 3.04 Å
   Ga (0.000, 0.500, 0.255): 2 Ni at 2.35 Å, 6 Ga at 2.65–2.92 Å, 4 U at 3.25–3.26 Å
   Ni (0.000, 0.000, 0.365): 5 Ga at 2.27–2.35 Å, 5 U at 3.25–3.62 Å
2) I-4m2, 85.1 Å³ per formula unit, relative energy 36.7 kJ/mol; a = 4.034 Å, c = 10.461 Å
   U (0.000, 0.000, 0.500): 12 Ga at 3.10–3.30 Å, 4 Ni at 3.30 Å, 4 U at 4.03 Å
   Ga (0.500, 0.500, 0.616): 3 Ga at 2.43–2.46 Å, 2 Ni at 2.46 Å, 4 U at 3.10 Å
   Ga (0.000, 0.500, 0.750): 4 Ga at 2.46 Å, 4 Ni at 2.85 Å, 4 U at 3.30 Å
   Ni (0.500, 0.000, 0.750): 8 Ga at 2.46–2.85 Å, 4 U at 3.30 Å